## Solid-state reactions, energies at 0 K (calculated)

Y2O3 + Lu2Te3 → Y2Te3 + Lu2O3
Formation energies (eV): Y2O3 -19.940; Lu2Te3 -7.888; Y2Te3 -8.413; Lu2O3 -19.872.
ΔE = 1×(-8.413) + 1×(-19.872) − 1×(-19.940) − 1×(-7.888) ≈ -0.46 ± 0.3 eV

3 Cs2Se + 2 LaCl3 → 6 CsCl + La2Se3
Formation energies (eV): Cs2Se -3.876; LaCl3 -11.148; CsCl -4.601; La2Se3 -11.515.
ΔE = 6×(-4.601) + 1×(-11.515) − 3×(-3.876) − 2×(-11.148) ≈ -5.20 ± 0.5 eV

Rb2Te + ZnBr2 → 2 RbBr + ZnTe
Formation energies (eV): Rb2Te -3.52; ZnBr2 -3.32; RbBr -4.03; ZnTe -1.21.
ΔE = 2×(-4.03) + 1×(-1.21) − 1×(-3.52) − 1×(-3.32) = -2.43 ± 0.18 eV


## Mixtures of solids and their lowest-energy products at 0 K

Y2O3 + Nd2O3: no products of lower energy found
LaCl3 + Ho: no products of lower energy found
BaCl2 + Ce: no products of lower energy found
MgO + Yb2O3: no products of lower energy found
Hg2Cl2 + Fe ⟶ 2 Hg + FeCl2   -20 ± 2 kcal/mol
SnSe + Mg ⟶ Sn + MgSe   -47 ± 3 kcal/mol


Y2O3 + TcO2: no products of lower energy found

Pm2S3 + ThS2: no products of lower energy found

AgBr + Ir: no products of lower energy found

PtF4 + BiF3: no products of lower energy found

Ac2O3 + 2 Gd ⟶ 2 Ac + Gd2O3
Formation energies (kJ/mol): Ac2O3 -1765; Gd 0; Ac 0; Gd2O3 -1839.
ΔE = 2×(0) + 1×(-1839) − 1×(-1765) − 2×(0) = -74 ± 13 kJ/mol

3 CoCl2 + 2 Y ⟶ 3 Co + 2 YCl3
Formation energies (kJ/mol): CoCl2 -314; Y 0; Co 0; YCl3 -1018.
ΔE = 3×(0) + 2×(-1018) − 3×(-314) − 2×(0) = -1094 ± 20 kJ/mol


Y2O3 + Pm: no products of lower energy found

AsCl5 + YCl3: no products of lower energy found

RbCl + Tb: no products of lower energy found

Hg2Cl2 + PaCl5: no products of lower energy found

BeBr2 + KBr: no products of lower energy found

3 CdO + 2 Ho → 3 Cd + Ho2O3
Formation energies (eV): CdO -2.662; Ho 0.000; Cd 0.000; Ho2O3 -19.568.
ΔE = 3×(0.000) + 1×(-19.568) − 3×(-2.662) − 2×(0.000) ≈ -11.58 ± 0.16 eV